# Crystal structure (computed, ±0.03 eV per atom)

AgLaCrO6
Space group Pc (No. 7), 18 atoms in the conventional cell
Cell: a = 4.543 Å, b = 6.920 Å, c = 9.013 Å, β = 110.99 °
La ×2 at 0.8559 0.4068 0.7656; neighbours 9 O at 2.36–3.29 Å
Cr ×2 at 0.9354 0.1499 0.4282; neighbours 4 O at 1.63–1.68 Å
Ag ×2 at 0.5171 0.2213 0.0114; neighbours 5 O at 1.94–2.74 Å
O ×2 at 0.3818 0.6990 0.2909; neighbours 1 Ag at 1.94 Å, 2 La at 2.36–2.43 Å
O ×2 at 0.0935 0.0657 0.9226; neighbours 1 Cr at 1.66 Å, 1 Ag at 2.10 Å, 1 La at 2.76 Å
O ×2 at 0.7806 0.1394 0.5665; neighbours 1 Cr at 1.64 Å, 1 La at 2.51 Å, 1 Ag at 2.74 Å
O ×2 at 0.1940 0.6767 0.9657; neighbours 1 Cr at 1.63 Å, 2 La at 2.67–3.29 Å
O ×2 at 0.8567 0.5958 0.5415; neighbours 1 Ag at 1.94 Å, 2 La at 2.41–2.49 Å
O ×2 at 0.6453 0.2124 0.2579; neighbours 1 Cr at 1.68 Å, 1 Ag at 2.09 Å, 1 La at 2.80 Å
Volume 132.3 Å³ per formula unit, formation energy -15.44 eV per formula unit


# Crystal structures (±0.05 eV/atom)

RuSi2
Space group P4/mmm (No. 123), 3 atoms in the conventional cell
Cell: a = 2.846 Å, c = 5.228 Å
Si ×2 at 0.0000 0.0000 0.7207; neighbours 1 Si at 2.31 Å, 4 Ru at 2.49 Å
Ru ×1 at 0.5000 0.5000 0.0000; neighbours 8 Si at 2.49 Å, 4 Ru at 2.85 Å
Volume 42.3 Å³ per formula unit, formation energy -0.371 eV/atom

LiH2CN5
Space group P2_1/c (No. 14), 36 atoms in the conventional cell
Cell: a = 4.749 Å, b = 10.545 Å, c = 6.966 Å, β = 103.07 °
Li ×4 at 0.7953 0.8852 0.8696; neighbours 4 N at 2.01–2.17 Å
H ×4 at 0.8115 0.4541 0.8253; neighbours 1 N at 1.02 Å
H ×4 at 0.9131 0.8785 0.5244; neighbours 1 N at 1.02 Å
C ×4 at 0.7806 0.2637 0.8195; neighbours 3 N at 1.33–1.39 Å
N ×4 at 0.9384 0.3754 0.8450; neighbours 2 H at 1.02 Å, 1 C at 1.39 Å, 1 Li at 2.17 Å
N ×4 at 0.4547 0.1272 0.7128; neighbours 2 N at 1.30–1.35 Å
N ×4 at 0.8873 0.1526 0.8923; neighbours 1 C at 1.33 Å, 1 N at 1.35 Å, 1 Li at 2.01 Å
N ×4 at 0.5132 0.2521 0.7088; neighbours 1 C at 1.33 Å, 1 N at 1.35 Å, 1 Li at 2.01 Å
N ×4 at 0.6749 0.0689 0.8216; neighbours 2 N at 1.30–1.35 Å, 1 Li at 2.03 Å
Volume 85.0 Å³ per formula unit, formation energy -0.100 eV/atom